## Crystal structures (calculated, machine-learned potential, ±0.03 eV per atom)

### Na3FeBPO7
Space group P2_1/m (No. 11), 26 atoms in the conventional cell
Cell: a = 5.186 Å, b = 6.561 Å, c = 8.799 Å, β = 91.36 °
Na ×2 at 0.7601 0.7500 0.9256; neighbours 6 O at 2.30–2.83 Å
Na ×4 at 0.2478 0.9977 0.7471; neighbours 7 O at 2.22–2.90 Å
Fe ×2 at 0.7757 0.2500 0.6628; neighbours 6 O at 1.95–2.06 Å
B ×2 at 0.7284 0.2500 0.9342; neighbours 3 O at 1.33–1.40 Å
P ×2 at 0.7189 0.7500 0.5764; neighbours 4 O at 1.53–1.55 Å
O ×2 at 0.3053 0.7500 0.9159; neighbours 1 B at 1.33 Å, 4 Na at 2.22–2.83 Å
O ×2 at 0.9667 0.2500 0.8643; neighbours 1 B at 1.39 Å, 1 Fe at 2.01 Å, 3 Na at 2.30–2.45 Å
O ×2 at 0.5259 0.2500 0.8255; neighbours 1 B at 1.40 Å, 1 Fe at 1.95 Å, 3 Na at 2.29–2.67 Å
O ×4 at 0.7846 0.9369 0.6746; neighbours 1 P at 1.53 Å, 1 Fe at 2.06 Å, 3 Na at 2.50–2.90 Å
O ×2 at 0.4271 0.7500 0.5348; neighbours 1 P at 1.55 Å, 1 Fe at 2.01 Å, 2 Na at 2.66 Å
O ×2 at 0.1277 0.2500 0.5697; neighbours 1 P at 1.53 Å, 1 Fe at 2.02 Å, 2 Na at 2.35 Å
Volume 149.6 Å³ per formula unit, formation energy -30.71 eV per formula unit

### NaFeBP2O11
Space group P6_122 (No. 178), 96 atoms in the conventional cell
Cell: a = 8.959 Å, c = 15.573 Å
Na ×6 at 0.2053 0.4105 0.2500; neighbours 8 O at 2.30–2.90 Å
Fe ×6 at 0.5753 0.1506 0.2500; neighbours 6 O at 1.63–2.02 Å
B ×6 at 0.8465 0.6930 0.2500; neighbours 4 O at 1.46 Å
P ×12 at 0.3903 0.1833 0.4145; neighbours 4 O at 1.50–1.54 Å
O ×12 at 0.4242 0.1825 0.5115; neighbours 1 B at 1.47 Å, 1 P at 1.54 Å
O ×6 at 0.1580 0.0000 0.0000; neighbours 2 Na at 2.45 Å
O ×12 at 0.6253 0.1547 0.1285; neighbours 1 P at 1.54 Å, 1 Fe at 1.94 Å, 1 Na at 2.30 Å
O ×12 at 0.3857 0.3405 0.3843; neighbours 1 P at 1.50 Å, 1 Fe at 2.02 Å, 1 Na at 2.90 Å
O ×12 at 0.2130 0.0262 0.3944; neighbours 1 B at 1.46 Å, 1 P at 1.54 Å
O ×12 at 0.2772 0.4980 0.1033; neighbours 1 Fe at 1.63 Å, 1 Na at 2.40 Å
Volume 180.4 Å³ per formula unit, formation energy -27.01 eV per formula unit
Same arrangement of atoms: NaNiBP2O11

### Na3FeBSO7
Space group P2_1/m (No. 11), 26 atoms in the conventional cell
Cell: a = 5.178 Å, b = 6.749 Å, c = 8.918 Å, β = 90.81 °
Na ×2 at 0.2493 0.2500 0.4348; neighbours 6 O at 2.27–2.84 Å
Na ×4 at 0.7382 0.9913 0.2624; neighbours 7 O at 2.22–3.04 Å
Fe ×2 at 0.2608 0.7500 0.1634; neighbours 6 O at 1.99–2.20 Å
B ×2 at 0.2337 0.7500 0.4374; neighbours 3 O at 1.35–1.40 Å
S ×2 at 0.2174 0.2500 0.0805; neighbours 4 O at 1.47 Å
O ×2 at 0.7963 0.2500 0.4125; neighbours 1 B at 1.35 Å, 4 Na at 2.22–2.84 Å
O ×2 at 0.4700 0.7500 0.3669; neighbours 1 B at 1.38 Å, 1 Fe at 2.10 Å, 3 Na at 2.27–2.34 Å
O ×2 at 0.0232 0.7500 0.3365; neighbours 1 B at 1.40 Å, 1 Fe at 1.99 Å, 3 Na at 2.29–2.50 Å
O ×2 at 0.9344 0.2500 0.0513; neighbours 1 S at 1.48 Å, 1 Fe at 2.15 Å, 2 Na at 2.77 Å
O ×2 at 0.6481 0.7500 0.0640; neighbours 1 S at 1.47 Å, 1 Fe at 2.20 Å, 2 Na at 2.45 Å
O ×4 at 0.2902 0.0747 0.1695; neighbours 1 S at 1.47 Å, 1 Fe at 2.20 Å, 3 Na at 2.52–3.04 Å
Volume 155.8 Å³ per formula unit, formation energy -26.55 eV per formula unit

### Na3FeBSiO7
Space group P2_1/m (No. 11), 26 atoms in the conventional cell
Cell: a = 5.106 Å, b = 6.736 Å, c = 8.696 Å, β = 92.57 °
Na ×2 at 0.2797 0.7500 0.4112; neighbours 6 O at 2.31–2.93 Å
Na ×4 at 0.7611 0.9853 0.2301; neighbours 7 O at 2.29–2.75 Å
Fe ×2 at 0.2880 0.2500 0.1620; neighbours 6 O at 1.83–2.08 Å
Si ×2 at 0.2266 0.7500 0.0778; neighbours 4 O at 1.61–1.66 Å
B ×2 at 0.2199 0.2500 0.4321; neighbours 3 O at 1.32–1.40 Å
O ×2 at 0.8187 0.7500 0.4191; neighbours 1 B at 1.32 Å, 4 Na at 2.29–2.75 Å
O ×2 at 0.4617 0.2500 0.3638; neighbours 1 B at 1.39 Å, 1 Fe at 1.93 Å, 3 Na at 2.31–2.65 Å
O ×2 at 0.0275 0.2500 0.3121; neighbours 1 B at 1.40 Å, 1 Fe at 1.91 Å, 3 Na at 2.33–2.93 Å
O ×4 at 0.2872 0.9425 0.1834; neighbours 1 Si at 1.61 Å, 1 Fe at 2.08 Å, 3 Na at 2.37–2.75 Å
O ×2 at 0.9123 0.7500 0.0207; neighbours 1 Si at 1.66 Å, 1 Fe at 1.85 Å, 2 Na at 2.56 Å
O ×2 at 0.6113 0.2500 0.0788; neighbours 1 Si at 1.63 Å, 1 Fe at 1.83 Å, 2 Na at 2.32 Å
Volume 149.4 Å³ per formula unit, formation energy -29.63 eV per formula unit

* * *

## Crystal structure (±5 kJ/mol per atom)

### NbFeB
Space group P-62m (No. 189), 9 atoms in the conventional cell
Cell: a = 5.990 Å, c = 3.191 Å
Nb ×3 at 0.4116 0.4116 0.0000
Fe ×3 at 0.7599 0.7599 0.5000
B ×2 at 0.6667 0.3333 0.5000
B ×1 at 0.0000 0.0000 0.0000
Volume 33.0 Å³ per formula unit, formation energy -163 kJ/mol